Relaxed crystal structure (calculated, ±0.03 eV per atom)

K3NiO2
Space group P4_12_12 (No. 92), 24 atoms in the conventional cell
Cell: a = 6.013 Å, c = 13.624 Å
K ×4 at 0.9297 0.0703 0.7500; neighbours 4 O at 2.56–3.41 Å
K ×8 at 0.4716 0.0288 0.6245; neighbours 4 O at 2.72–2.81 Å
Ni ×4 at 0.5062 0.4938 0.2500; neighbours 2 O at 1.77 Å
O ×8 at 0.6988 0.7151 0.7349; neighbours 1 Ni at 1.77 Å, 6 K at 2.56–3.41 Å
Volume 123.2 Å³ per formula unit, formation energy -7.25 eV per formula unit
Same arrangement of atoms: Rb3NiO2

Relaxed crystal structures (±0.7 kcal/mol per atom)

K4Ni3O6
Space group C2/m (No. 12), 26 atoms in the conventional cell
Cell: a = 8.881 Å, b = 6.068 Å, c = 7.784 Å, β = 91.29 °
K ×4 at 0.6799 0.0000 0.3739
K ×4 at 0.6506 0.0000 0.8950
Ni ×2 at 0.5000 0.5000 0.0000
Ni ×4 at 0.9626 0.0000 0.6695
O ×8 at 0.4300 0.7020 0.8412
O ×4 at 0.5000 0.6992 0.5000
Volume 209.7 Å³ per formula unit, formation energy -417 kcal/mol

K3NiO2
Space group P4_2/mnm (No. 136), 12 atoms in the conventional cell
Cell: a = 6.051 Å, c = 6.866 Å
K ×4 at 0.0000 0.5000 0.2500
K ×2 at 0.0000 0.0000 0.5000
Ni ×2 at 0.5000 0.5000 0.5000
O ×4 at 0.7066 0.7066 0.5000
Volume 125.7 Å³ per formula unit, formation energy -167 kcal/mol